Relaxed crystal structures (calculated, ±1.2 kcal/mol per atom)

### SrBiNO5
Space group Cm (No. 8), 32 atoms in the conventional cell
Cell: a = 5.646 Å, b = 14.279 Å, c = 5.800 Å, β = 90.69 °
Sr ×4 at 0.9960 0.8439 0.0067; neighbours 8 O at 2.47–2.82 Å
Bi ×4 at 0.9992 0.6806 0.5096; neighbours 4 O at 2.16–2.19 Å
N ×2 at 0.0125 0.0000 0.4814; neighbours 3 O at 1.24–1.26 Å
N ×2 at 0.0179 0.5000 0.9757; neighbours 3 O at 1.25 Å
O ×4 at 0.7487 0.7502 0.7387; neighbours 2 Bi at 2.16–2.19 Å, 2 Sr at 2.47–2.51 Å
O ×4 at 0.2496 0.7482 0.2795; neighbours 2 Bi at 2.18 Å, 2 Sr at 2.49–2.52 Å
O ×2 at 0.7160 0.0000 0.8812; neighbours 1 N at 1.25 Å, 2 Sr at 2.82 Å
O ×4 at 0.4215 0.9238 0.0222; neighbours 1 N at 1.25 Å, 1 Sr at 2.66 Å
O ×2 at 0.9474 0.0000 0.2721; neighbours 1 N at 1.26 Å, 2 Sr at 2.72 Å
O ×4 at 0.5445 0.5759 0.5811; neighbours 1 N at 1.24 Å, 1 Sr at 2.74 Å
Volume 116.9 Å³ per formula unit, formation energy -272 kcal/mol

### BiNTeO6
Space group P2_1/c (No. 14), 36 atoms in the conventional cell
Cell: a = 8.075 Å, b = 9.003 Å, c = 7.443 Å, β = 114.99 °
Bi ×4 at 0.3037 0.2984 0.4691; neighbours 8 O at 2.18–2.81 Å
Te ×4 at 0.6561 0.4080 0.8913; neighbours 3 O at 1.88–1.90 Å
N ×4 at 0.0530 0.6150 0.3768; neighbours 3 O at 1.24–1.27 Å
O ×4 at 0.6442 0.6070 0.8087; neighbours 1 Te at 1.88 Å, 2 Bi at 2.30–2.43 Å
O ×4 at 0.4073 0.3899 0.8477; neighbours 1 Te at 1.90 Å, 2 Bi at 2.24–2.71 Å
O ×4 at 0.5968 0.3341 0.6359; neighbours 1 Te at 1.88 Å, 1 Bi at 2.18 Å
O ×4 at 0.0430 0.2264 0.1231; neighbours 1 N at 1.27 Å, 2 Bi at 2.63–2.80 Å
O ×4 at 0.1744 0.5728 0.5370; neighbours 1 N at 1.24 Å, 1 Bi at 2.81 Å
O ×4 at 0.9747 0.4478 0.7824; neighbours 1 N at 1.25 Å
Volume 122.6 Å³ per formula unit, formation energy -178 kcal/mol

### YBi2NO7
Space group Cm (No. 8), 22 atoms in the conventional cell
Cell: a = 5.389 Å, b = 5.384 Å, c = 10.927 Å, β = 95.09 °
Y ×2 at 0.9726 0.0000 0.9853; neighbours 8 O at 2.30–2.40 Å
Bi ×2 at 0.5146 0.0000 0.2185; neighbours 4 O at 2.18 Å
Bi ×2 at 0.4332 0.0000 0.7587; neighbours 7 O at 2.23–2.91 Å
N ×2 at 0.0816 0.0000 0.4768; neighbours 2 O at 1.22–1.33 Å
O ×2 at 0.0455 0.0000 0.3649; neighbours 1 N at 1.22 Å
O ×4 at 0.7467 0.7502 0.1202; neighbours 2 Bi at 2.18 Å, 2 Y at 2.40 Å
O ×4 at 0.7011 0.7497 0.8660; neighbours 2 Bi at 2.23 Å, 2 Y at 2.30 Å
O ×2 at 0.9068 0.0000 0.6567; neighbours 1 O at 1.42 Å, 3 Bi at 2.87–2.91 Å
O ×2 at 0.8656 0.0000 0.5268; neighbours 1 N at 1.33 Å, 1 O at 1.42 Å
Volume 157.9 Å³ per formula unit, formation energy -364 kcal/mol

### Pb3Bi3N5
Space group P-1 (No. 2), 22 atoms in the conventional cell
Cell: a = 6.430 Å, b = 7.329 Å, c = 9.989 Å, α = 95.02 °, β = 90.47 °, γ = 103.61 °
Bi ×2 at 0.8297 0.7158 0.1183; neighbours 3 N at 2.15–2.26 Å
Bi ×2 at 0.7470 0.0246 0.4186; neighbours 3 N at 2.18–2.22 Å
Bi ×2 at 0.2593 0.1986 0.2270; neighbours 3 N at 2.21 Å
Pb ×2 at 0.7668 0.5797 0.4660; neighbours 3 N at 2.31–2.42 Å
Pb ×2 at 0.7131 0.1621 0.0891; neighbours 4 N at 2.30–2.72 Å
Pb ×2 at 0.6902 0.2941 0.7459; neighbours 3 N at 2.30–2.45 Å
N ×2 at 0.9502 0.9941 0.2433; neighbours 3 Bi at 2.21–2.26 Å, 1 Pb at 2.72 Å
N ×2 at 0.8481 0.3059 0.5233; neighbours 1 Bi at 2.18 Å, 3 Pb at 2.31–2.45 Å
N ×2 at 0.6061 0.5819 0.2586; neighbours 1 Bi at 2.15 Å, 2 Pb at 2.30 Å
N ×2 at 0.4951 0.0312 0.2662; neighbours 2 Bi at 2.22 Å, 2 Pb at 2.39 Å
N ×2 at 0.3416 0.1375 0.0164; neighbours 2 Bi at 2.21–2.23 Å, 2 Pb at 2.30–2.45 Å
Volume 227.8 Å³ per formula unit, formation energy 195 kcal/mol

### Pr2BiN
Space group P4/nmm (No. 129), 8 atoms in the conventional cell, origin choice 2
Cell: a = 4.688 Å, c = 9.197 Å
Pr ×2 at 0.7500 0.2500 0.0000; neighbours 4 N at 2.48 Å, 4 Pr at 3.31 Å, 4 Bi at 3.63 Å
Pr ×2 at 0.7500 0.7500 0.6705; neighbours 1 N at 2.23 Å, 5 Bi at 3.32–3.39 Å
Bi ×2 at 0.7500 0.7500 0.3020; neighbours 9 Pr at 3.32–3.63 Å
N ×2 at 0.7500 0.7500 0.9124; neighbours 5 Pr at 2.23–2.48 Å
Volume 101.0 Å³ per formula unit, formation energy -130 kcal/mol
Same arrangement of atoms: Ce2BiN, Nd2BiN, La2BiN

### Bi4N2S3
Space group Pnnm (No. 58), 18 atoms in the conventional cell
Cell: a = 6.638 Å, b = 15.252 Å, c = 3.943 Å
Bi ×4 at 0.2167 0.4312 0.5000; neighbours 2 N at 2.27–2.29 Å, 4 S at 2.92–2.94 Å
Bi ×4 at 0.2684 0.1511 0.5000; neighbours 2 N at 2.39 Å, 4 S at 2.67–3.02 Å
S ×2 at 0.0000 0.0000 0.5000; neighbours 6 Bi at 2.91 Å
S ×4 at 0.3520 0.7916 0.5000; neighbours 5 Bi at 2.67–3.02 Å
N ×4 at 0.1247 0.5757 0.5000; neighbours 4 Bi at 2.27–2.39 Å
Volume 199.6 Å³ per formula unit, formation energy 47 kcal/mol

### Bi4N2S3
Space group C2/m (No. 12), 18 atoms in the conventional cell
Cell: a = 13.376 Å, b = 3.820 Å, c = 9.174 Å, β = 124.05 °
Bi ×4 at 0.6145 0.5000 0.4086; neighbours 3 N at 2.26–2.32 Å, 3 S at 3.16–3.24 Å
Bi ×4 at 0.8105 0.5000 0.8797; neighbours 1 N at 2.19 Å, 4 S at 2.72–2.86 Å
S ×2 at 0.5000 0.5000 0.0000; neighbours 6 Bi at 2.86–3.16 Å
S ×4 at 0.3627 0.0000 0.2894; neighbours 4 Bi at 2.72–3.24 Å
N ×4 at 0.8099 0.5000 0.6403; neighbours 4 Bi at 2.19–2.32 Å
Volume 194.2 Å³ per formula unit, formation energy 21 kcal/mol

### Bi4N2Se3
Space group C2/m (No. 12), 18 atoms in the conventional cell
Cell: a = 13.817 Å, b = 3.903 Å, c = 9.283 Å, β = 123.32 °
Bi ×4 at 0.6205 0.5000 0.4115; neighbours 3 N at 2.26–2.34 Å, 5 Se at 3.22–3.59 Å
Bi ×4 at 0.8092 0.5000 0.8767; neighbours 1 N at 2.21 Å, 5 Se at 2.84–3.45 Å
Se ×2 at 0.0000 0.0000 0.0000; neighbours 6 Bi at 2.96–3.22 Å
Se ×4 at 0.3686 0.0000 0.2899; neighbours 7 Bi at 2.84–3.59 Å
N ×4 at 0.8076 0.5000 0.6370; neighbours 4 Bi at 2.21–2.34 Å
Volume 209.2 Å³ per formula unit, formation energy 22 kcal/mol